# Li4CuMn5O12 polymorphs (calculated, ±3 kcal/mol)

A) P-1, 214.1 Å³ per formula unit, relative energy 1.0 kcal/mol
   Li: 5 O at 2.00–2.47 Å
   Mn: 6 O at 1.87–2.26 Å, 1 to 2 Mn at 2.81 Å
   Cu: 6 O at 1.93–2.25 Å
   O: 2 to 3 Mn at 1.87–2.26 Å, 1 to 2 Li at 2.00–2.47 Å, 0 to 1 Cu at 1.93–2.25 Å
B) P-1, 212.9 Å³ per formula unit, relative energy 0.0 kcal/mol
   Li: 5 O at 1.99–2.38 Å
   Mn: 6 O at 1.87–2.28 Å, 1 to 2 Mn at 2.80–2.82 Å
   Cu: 6 O at 1.93–2.26 Å
   O: 2 to 3 Mn at 1.87–2.28 Å, 0 to 1 Cu at 1.93–2.26 Å, 1 to 2 Li at 1.99–2.38 Å


# Li4CuP2O8 polymorphs (±7 meV/atom)

1) P2_1/c, 157.9 Å³ per formula unit, relative energy 0 meV/atom; a = 8.122 Å, b = 10.151 Å, c = 7.998 Å, β = 106.8 °
   Li: 4 O at 1.91–2.03 Å
   Cu: 4 O at 1.90–1.99 Å
   P: 4 O at 1.52–1.55 Å
   O: 1 P at 1.52–1.55 Å, 1 to 3 Li at 1.91–2.03 Å, 0 to 1 Cu at 1.90–1.99 Å

2) Pc, 157.8 Å³ per formula unit, relative energy 24 meV/atom; a = 6.172 Å, b = 4.896 Å, c = 10.449 Å, β = 91.8 °
   Li: 4 O at 1.84–2.04 Å
   Cu: 4 O at 1.88–2.08 Å
   P: 4 O at 1.50–1.58 Å
   O: 1 P at 1.50–1.58 Å, 0 to 1 Cu at 1.88–2.08 Å, 1 to 3 Li at 1.84–2.04 Å

3) P-1, 147.3 Å³ per formula unit, relative energy 23 meV/atom; a = 4.609 Å, b = 5.661 Å, c = 5.794 Å, α = 95.3 °, β = 96.8 °, γ = 98.9 °
   Li: 4 O at 1.85–2.22 Å
   Cu: 4 O at 1.89–2.00 Å
   P: 4 O at 1.52–1.55 Å
   O: 1 P at 1.52–1.55 Å, 1 to 3 Li at 1.85–2.22 Å, 0 to 1 Cu at 1.89–2.00 Å


# Li4CuP6O18 polymorphs (±19 kJ/mol)

1) Cc, 311.9 Å³ per formula unit, relative energy 0.0 kJ/mol; a = 11.749 Å, b = 8.274 Å, c = 12.939 Å, β = 97.2 °
   Li: 4 to 5 O at 1.89–2.22 Å
   Cu: 5 O at 1.94–2.32 Å
   P: 4 O at 1.46–1.62 Å
   O: 1 to 2 P at 1.46–1.62 Å, 0 to 3 Li at 1.89–2.22 Å, 0 to 1 Cu at 1.94–2.32 Å
2) P1, 320.3 Å³ per formula unit, relative energy 4.8 kJ/mol; a = 6.958 Å, b = 7.469 Å, c = 7.655 Å, α = 115.9 °, β = 108.4 °, γ = 98.4 °
   Li: 4 to 5 O at 1.95–2.47 Å
   Cu: 5 O at 1.96–2.17 Å
   P: 4 O at 1.46–1.61 Å
   O: 1 to 2 P at 1.46–1.61 Å, 0 to 3 Li at 1.95–2.47 Å, 0 to 1 Cu at 1.96–2.17 Å


# Li4CuSi2O7 polymorphs (±7 meV/atom)

1) Cc, 138.5 Å³ per formula unit, energy above the lowest 9 meV/atom
   Li: 4 O at 1.89–2.13 Å
   Cu: 4 O at 1.91–1.96 Å
   Si: 4 O at 1.60–1.71 Å
   O: 1 to 2 Si at 1.60–1.71 Å, 2 to 3 Li at 1.89–2.13 Å, 0 to 1 Cu at 1.91–1.96 Å
2) C2, 137.3 Å³ per formula unit, energy above the lowest 0 meV/atom
   Li: 4 O at 1.88–2.12 Å
   Cu: 4 O at 1.94 Å
   Si: 4 O at 1.60–1.69 Å
   O: 1 to 2 Si at 1.60–1.69 Å, 0 to 1 Cu at 1.94 Å, 2 to 3 Li at 1.88–2.12 Å